Relaxed crystal structure (calculated, ±3 kJ/mol per atom)

### Cs2NaTiF6
Space group P1 (No. 1), 30 atoms in the conventional cell
Cell: a = 6.208 Å, b = 6.220 Å, c = 15.146 Å, α = 89.89 °, β = 89.58 °, γ = 60.34 °
Cs ×1 at 0.6731 0.6655 0.0891; neighbours 12 F at 3.06–3.15 Å
Cs ×1 at 0.0012 0.0051 0.7515; neighbours 12 F at 3.10–3.17 Å
Cs ×1 at 0.6609 0.6646 0.3957; neighbours 12 F at 3.09–3.37 Å
Cs ×1 at 0.9954 0.9948 0.2485; neighbours 12 F at 3.10–3.16 Å
Cs ×1 at 0.3411 0.3344 0.9109; neighbours 12 F at 3.04–3.15 Å
Cs ×1 at 0.3329 0.3356 0.6043; neighbours 12 F at 3.09–3.38 Å
Na ×1 at 0.3267 0.3299 0.3571; neighbours 6 F at 2.22–2.36 Å
Na ×1 at 0.6595 0.6702 0.6430; neighbours 6 F at 2.21–2.38 Å
Na ×1 at 0.9996 0.0001 0.0001; neighbours 6 F at 2.31–2.42 Å
Ti ×1 at 0.6705 0.6690 0.8397; neighbours 6 F at 1.92–2.01 Å
Ti ×1 at 0.9949 0.0001 0.5001; neighbours 6 F at 1.93–2.00 Å
Ti ×1 at 0.3338 0.3309 0.1603; neighbours 6 F at 1.92–2.01 Å
F ×1 at 0.8283 0.8198 0.9129; neighbours 1 Ti at 2.00 Å, 1 Na at 2.31 Å, 4 Cs at 3.10–3.14 Å
F ×1 at 0.1870 0.6387 0.0867; neighbours 1 Ti at 2.00 Å, 1 Na at 2.36 Å, 4 Cs at 3.10–3.13 Å
F ×1 at 0.9517 0.5286 0.7602; neighbours 1 Ti at 1.93 Å, 1 Na at 2.38 Å, 4 Cs at 3.11–3.13 Å
F ×1 at 0.3021 0.8503 0.5730; neighbours 1 Ti at 2.00 Å, 1 Na at 2.21 Å, 4 Cs at 3.14–3.30 Å
F ×1 at 0.8463 0.3066 0.5742; neighbours 1 Ti at 2.00 Å, 1 Na at 2.22 Å, 4 Cs at 3.13–3.33 Å
F ×1 at 0.3748 0.8179 0.9111; neighbours 1 Ti at 1.92 Å, 1 Na at 2.42 Å, 4 Cs at 3.11–3.16 Å
F ×1 at 0.8484 0.8519 0.5734; neighbours 1 Ti at 1.93 Å, 1 Na at 2.25 Å, 4 Cs at 3.16–3.37 Å
F ×1 at 0.6437 0.1808 0.0869; neighbours 1 Ti at 2.00 Å, 1 Na at 2.32 Å, 4 Cs at 3.11–3.14 Å
F ×1 at 0.0398 0.4753 0.2420; neighbours 1 Ti at 2.00 Å, 1 Na at 2.34 Å, 4 Cs at 3.06–3.14 Å
F ×1 at 0.1454 0.6936 0.4258; neighbours 1 Ti at 2.00 Å, 1 Na at 2.22 Å, 4 Cs at 3.14–3.33 Å
F ×1 at 0.1420 0.1474 0.4267; neighbours 1 Ti at 1.93 Å, 1 Na at 2.23 Å, 4 Cs at 3.15–3.38 Å
F ×1 at 0.4755 0.0400 0.2423; neighbours 1 Ti at 2.01 Å, 1 Na at 2.34 Å, 4 Cs at 3.08–3.13 Å
F ×1 at 0.8290 0.3612 0.9132; neighbours 1 Ti at 2.00 Å, 1 Na at 2.36 Å, 4 Cs at 3.10–3.13 Å
F ×1 at 0.4731 0.4726 0.2391; neighbours 1 Ti at 1.93 Å, 1 Na at 2.36 Å, 4 Cs at 3.09–3.14 Å
F ×1 at 0.6874 0.1509 0.4270; neighbours 1 Ti at 2.00 Å, 1 Na at 2.22 Å, 4 Cs at 3.15–3.29 Å
F ×1 at 0.1886 0.1815 0.0891; neighbours 1 Ti at 1.92 Å, 1 Na at 2.41 Å, 4 Cs at 3.13–3.15 Å
F ×1 at 0.5225 0.5230 0.7587; neighbours 1 Ti at 2.00 Å, 1 Na at 2.32 Å, 4 Cs at 3.04–3.14 Å
F ×1 at 0.5247 0.9598 0.7577; neighbours 1 Ti at 2.01 Å, 1 Na at 2.34 Å, 4 Cs at 3.08–3.12 Å
Volume 169.4 Å³ per formula unit, formation energy -3231 kJ/mol

Relaxed crystal structure (±0.03 eV per atom)

### Cs2PO3F
Space group Pnma (No. 62), 28 atoms in the conventional cell
Cell: a = 8.244 Å, b = 6.315 Å, c = 10.910 Å
Cs ×4; neighbours 6 O at 2.99–3.07 Å, 3 F at 3.18–3.52 Å
Cs ×4; neighbours 2 F at 3.11–3.86 Å, 9 O at 3.19–3.53 Å
P ×4; neighbours 3 O at 1.51 Å, 1 F at 1.63 Å
O ×4; neighbours 1 P at 1.51 Å, 5 Cs at 3.06–3.39 Å
O ×8; neighbours 1 P at 1.51 Å, 5 Cs at 2.99–3.53 Å
F ×4; neighbours 1 P at 1.63 Å, 5 Cs at 3.11–3.86 Å
Volume 142.0 Å³ per formula unit, formation energy -18.93 eV per formula unit